Reactions of SiO2 with oxides of group 12 (calculated, machine-learned potential, ±11 kJ/mol)

Zn: reaction 2 ZnO + SiO2 ⟶ Zn2SiO4; reaction energy per formula unit formed -31 kJ/mol; change in volume 2.6 %. Cd: reaction 2 CdO + SiO2 ⟶ Cd2SiO4; reaction energy per formula unit formed -36 kJ/mol; change in volume -2.5 %. Hg: reaction 2 HgO + SiO2 ⟶ Hg2SiO4; reaction energy per formula unit formed 10 kJ/mol; change in volume -4.9 %.


Reactions of Li2O with oxides of group 4 (±20 kJ/mol)

{"element": "Ti", "reaction": "TiO2 + 4 Li2O -> Li8TiO6", "energy per formula unit of product (kJ/mol)": "-107", "change in volume (%)": "12.5"}
{"element": "Zr", "reaction": "ZrO2 + 4 Li2O -> Li8ZrO6", "energy per formula unit of product (kJ/mol)": "-61", "change in volume (%)": "1.3"}
{"element": "Hf", "reaction": "HfO2 + 4 Li2O -> Li8HfO6", "energy per formula unit of product (kJ/mol)": "-73", "change in volume (%)": "1.0"}


Reactions of Na2O with oxides of the 3d metals (±6 kJ/mol)

element,reaction,energy per formula unit of product (kJ/mol)
Sc,Sc2O3 + Na2O -> 2 NaScO2,-76
Cr,Cr2O3 + Na2O -> 2 NaCrO2,-102
Fe,Fe2O3 + Na2O -> 2 NaFeO2,-83


Relaxed crystal structures (±3 kJ/mol per atom)

### Na5Y4P5SO24
Space group P1 (No. 1), 117 atoms in the conventional cell
Cell: a = 9.144 Å, b = 9.153 Å, c = 22.897 Å, α = 90.11 °, β = 90.08 °, γ = 119.78 °
Na: neighbours 5 to 8 O at 2.27–3.03 Å
Y: neighbours 6 to 7 O at 2.15–2.64 Å
P: neighbours 4 O at 1.51–1.58 Å
S: neighbours 4 O at 1.46–1.48 Å
O: neighbours 0 to 1 S at 1.46–1.48 Å, 1 to 2 Y at 2.15–2.64 Å, 0 to 1 P at 1.51–1.58 Å, 0 to 3 Na at 2.27–3.03 Å
Volume 554.4 Å³ per formula unit, formation energy -11095 kJ/mol

### Li9Ti7Nb5O30
Space group P3 (No. 143), 51 atoms in the conventional cell
Cell: a = 5.085 Å, c = 23.664 Å
Li ×1 at 0.0000 0.0000 0.2684; neighbours 3 O at 1.95 Å
Li ×1 at 0.6667 0.3333 0.0799; neighbours 6 O at 2.05–2.31 Å
Li ×1 at 0.6667 0.3333 0.3263; neighbours 6 O at 2.02–2.26 Å
Li ×1 at 0.6667 0.3333 0.6262; neighbours 6 O at 2.05–2.32 Å
Li ×1 at 0.6667 0.3333 0.9256; neighbours 6 O at 1.97–2.41 Å
Li ×1 at 0.0000 0.0000 0.7947; neighbours 6 O at 2.00 Å
Li ×1 at 0.0000 0.0000 0.5328; neighbours 6 O at 1.96–2.39 Å
Li ×1 at 0.3333 0.6667 0.2058; neighbours 6 O at 1.99–2.01 Å
Li ×1 at 0.3333 0.6667 0.4392; neighbours 3 O at 1.93 Å
Ti ×1 at 0.0000 0.0000 0.8974; neighbours 6 O at 1.96–2.03 Å, 1 Ti at 2.77 Å
Ti ×1 at 0.0000 0.0000 0.0143; neighbours 6 O at 1.87–2.12 Å, 1 Ti at 2.77 Å
Ti ×1 at 0.0000 0.0000 0.6865; neighbours 6 O at 1.84–2.16 Å
Ti ×1 at 0.3333 0.6667 0.7148; neighbours 6 O at 1.87–2.09 Å
Ti ×1 at 0.3333 0.6667 0.9862; neighbours 6 O at 1.86–2.10 Å, 1 Ti at 2.86 Å
Ti ×1 at 0.3333 0.6667 0.1069; neighbours 6 O at 1.88–2.06 Å, 1 Ti at 2.86 Å
Ti ×1 at 0.3333 0.6667 0.5899; neighbours 6 O at 1.84–2.13 Å
Nb ×1 at 0.0000 0.0000 0.4048; neighbours 6 O at 1.96–2.01 Å
Nb ×1 at 0.6667 0.3333 0.2020; neighbours 6 O at 1.94–2.06 Å
Nb ×1 at 0.6667 0.3333 0.5007; neighbours 6 O at 1.93–2.02 Å
Nb ×1 at 0.6667 0.3333 0.8044; neighbours 6 O at 1.86–2.21 Å
Nb ×1 at 0.3333 0.6667 0.3098; neighbours 6 O at 1.97–2.02 Å
O ×3 at 0.5922 0.9990 0.1524; neighbours 1 Ti at 1.88 Å, 1 Nb at 1.94 Å, 2 Li at 1.99–2.31 Å
O ×3 at 0.6676 0.9629 0.3574; neighbours 2 Nb at 1.96 Å, 1 Li at 2.02 Å
O ×3 at 0.6775 0.9986 0.7464; neighbours 2 Ti at 1.87–2.16 Å, 1 Li at 2.00 Å, 1 Nb at 2.21 Å
O ×3 at 0.9657 0.2926 0.4570; neighbours 2 Li at 1.93–2.39 Å, 2 Nb at 1.93–2.01 Å
O ×3 at 0.6440 0.6958 0.0479; neighbours 3 Ti at 1.87–2.10 Å, 1 Li at 2.05 Å
O ×3 at 0.9929 0.6237 0.5544; neighbours 1 Ti at 1.84 Å, 2 Li at 1.96–2.32 Å, 1 Nb at 2.02 Å
O ×3 at 0.0240 0.7083 0.9531; neighbours 3 Ti at 1.86–2.12 Å, 1 Li at 1.97 Å
O ×3 at 0.9362 0.2708 0.8477; neighbours 1 Nb at 1.86 Å, 1 Ti at 1.96 Å, 2 Li at 2.00–2.41 Å
O ×3 at 0.2942 0.9402 0.6536; neighbours 3 Ti at 1.84–2.13 Å, 1 Li at 2.05 Å
O ×3 at 0.9982 0.3803 0.2578; neighbours 3 Li at 1.95–2.26 Å, 2 Nb at 2.02–2.06 Å
Volume 529.8 Å³ per formula unit, formation energy -14151 kJ/mol


Relaxed crystal structures (±0.03 eV/atom)

### Ca4Cl6O
Space group P6_3mc (No. 186), 22 atoms in the conventional cell
Cell: a = 8.999 Å, c = 6.811 Å
Ca ×6 at 0.1980 0.3959 0.9994; neighbours 1 O at 2.23 Å, 7 Cl at 2.79–3.13 Å
Ca ×2 at 0.3333 0.6667 0.4279; neighbours 1 O at 2.19 Å, 9 Cl at 2.79–3.50 Å
Cl ×6 at 0.1367 0.2734 0.3850; neighbours 4 Ca at 2.79–3.08 Å
Cl ×6 at 0.5363 0.0725 0.2082; neighbours 6 Ca at 2.79–3.50 Å
O ×2 at 0.3333 0.6667 0.1057; neighbours 4 Ca at 2.19–2.23 Å
Volume 238.8 Å³ per formula unit, formation energy -2.883 eV/atom

---

### Na4Zn3SnSiS5O24
Space group P1 (No. 1), 114 atoms in the conventional cell
Cell: a = 8.646 Å, b = 8.676 Å, c = 22.084 Å, α = 92.11 °, β = 90.11 °, γ = 119.56 °
Na: neighbours 5 to 8 O at 2.21–3.01 Å
Zn: neighbours 4 to 6 O at 1.85–2.30 Å
Si: neighbours 4 O at 1.59–1.67 Å
Sn: neighbours 6 O at 1.92–2.24 Å
S: neighbours 4 O at 1.44–1.53 Å
O: neighbours 0 to 1 S at 1.44–1.53 Å, 0 to 1 Zn at 1.85–2.30 Å, 0 to 3 Na at 2.21–3.01 Å, 0 to 1 Si at 1.59–1.67 Å, 0 to 1 Sn at 1.92–2.24 Å
Volume 479.9 Å³ per formula unit, formation energy -1.917 eV/atom


Reactions of Nb2O5 with oxides of the lanthanides (±0.1 eV)

element,reaction,reaction energy per formula unit formed (eV)
La,La2O3 + Nb2O5 -> 2 LaNbO4,−1.27
Ce,Ce2O3 + Nb2O5 -> 2 CeNbO4,−1.20
Pr,Pr2O3 + Nb2O5 -> 2 PrNbO4,−1.17
Nd,Nd2O3 + Nb2O5 -> 2 NdNbO4,−1.17
Sm,Sm2O3 + Nb2O5 -> 2 SmNbO4,−1.12
Eu,Eu2O3 + Nb2O5 -> 2 EuNbO4,−1.03
Gd,Gd2O3 + Nb2O5 -> 2 GdNbO4,−1.08
Tb,Tb2O3 + Nb2O5 -> 2 TbNbO4,−1.04
Dy,Dy2O3 + Nb2O5 -> 2 DyNbO4,−1.04
Ho,Ho2O3 + Nb2O5 -> 2 HoNbO4,−1.02
Er,Er2O3 + Nb2O5 -> 2 ErNbO4,−1.01
Tm,Tm2O3 + Nb2O5 -> 2 TmNbO4,−0.95
Yb,Yb2O3 + Nb2O5 -> 2 YbNbO4,−0.87
Lu,Lu2O3 + Nb2O5 -> 2 LuNbO4,−0.81